Crystal structures (computed, from a machine-learned potential, ±1.2 kcal/mol per atom)

LiSbTe2
Space group Pm (No. 6), 4 atoms in the conventional cell
Cell: a = 4.307 Å, b = 4.237 Å, c = 6.228 Å, β = 92.52 °
Li ×1 at 0.9879 0.0000 0.0048
Sb ×1 at 0.5396 0.5000 0.4502
Te ×1 at 0.9923 0.0000 0.5323
Te ×1 at 0.4803 0.5000 0.0127
Volume 113.6 Å³ per formula unit, formation energy -44 kcal/mol

Li2TlSb
Space group Fm-3m (No. 225), 16 atoms in the conventional cell
Cell: a = 6.939 Å
Li ×8 at 0.7500 0.2500 0.7500
Tl ×4 at 0.5000 0.0000 0.5000
Sb ×4 at 0.5000 0.5000 0.5000
Volume 83.5 Å³ per formula unit, formation energy -41 kcal/mol

Li3YSb2
Space group P-3m1 (No. 164), 6 atoms in the conventional cell
Cell: a = 4.499 Å, c = 7.121 Å
Li ×2 at 0.3333 0.6667 0.6481
Li ×1 at 0.0000 0.0000 0.5000
Y ×1 at 0.0000 0.0000 0.0000
Sb ×2 at 0.3333 0.6667 0.2476
Volume 124.8 Å³ per formula unit, formation energy -134 kcal/mol